## Relaxed crystal structure (computed, ±0.05 eV per atom)

### Sm2Co3Ge5
Space group C2/c (No. 15), 40 atoms in the conventional cell
Cell: a = 11.124 Å, b = 11.789 Å, c = 5.732 Å, β = 119.49 °
Sm ×8 at 0.7669 0.6368 0.7665; neighbours 10 Ge at 2.90–3.23 Å, 7 Co at 3.07–3.50 Å, 4 Sm at 3.93–4.31 Å
Co ×8 at 0.1000 0.3608 0.6212; neighbours 5 Ge at 2.33–2.41 Å, 5 Sm at 3.07–3.50 Å, 1 Co at 3.22 Å
Co ×4 at 0.0000 0.0039 0.7500; neighbours 6 Ge at 2.41–2.76 Å, 2 Co at 2.87 Å, 4 Sm at 3.32–3.42 Å
Ge ×8 at 0.3340 0.4049 0.8294; neighbours 3 Co at 2.33–2.45 Å, 2 Ge at 2.63 Å, 4 Sm at 2.90–3.23 Å
Ge ×4 at 0.0000 0.2172 0.7500; neighbours 3 Co at 2.34–2.52 Å, 4 Ge at 2.63–2.87 Å, 4 Sm at 3.07–3.21 Å
Ge ×4 at 0.0000 0.5081 0.7500; neighbours 4 Co at 2.37–2.41 Å, 2 Ge at 2.87 Å, 4 Sm at 3.05–3.20 Å
Ge ×4 at 0.0000 0.7700 0.7500; neighbours 3 Co at 2.41–2.76 Å, 4 Ge at 2.64–2.87 Å, 4 Sm at 3.07–3.18 Å
Volume 163.6 Å³ per formula unit, formation energy -6.59 eV per formula unit